# Crystal structures (calculated, machine-learned potential, ±5 kJ/mol per atom)

OsSb2O2F14
Space group P-1 (No. 2), 38 atoms in the conventional cell
Cell: a = 7.390 Å, b = 8.632 Å, c = 10.004 Å, α = 97.10 °, β = 111.39 °, γ = 111.08 °
Sb ×2 at 0.9137 0.1983 0.8649
Sb ×2 at 0.4443 0.3492 0.6803
Os ×2 at 0.8210 0.2365 0.2505
O ×2 at 0.0071 0.4432 0.3008
O ×2 at 0.7667 0.2315 0.3975
F ×2 at 0.1022 0.4317 0.9378
F ×2 at 0.6617 0.5755 0.7622
F ×2 at 0.1216 0.1249 0.9514
F ×2 at 0.9187 0.1847 0.6803
F ×2 at 0.0246 0.1544 0.3013
F ×2 at 0.8732 0.2259 0.0471
F ×2 at 0.5186 0.3252 0.5231
F ×2 at 0.4061 0.3622 0.8533
F ×2 at 0.6834 0.2794 0.7919
F ×2 at 0.2623 0.1124 0.6088
F ×2 at 0.6842 0.9801 0.7920
F ×2 at 0.6019 0.2786 0.1306
F ×2 at 0.6406 0.0099 0.1341
F ×2 at 0.2270 0.4153 0.5834
Volume 265.0 Å³ per formula unit, formation energy -3612 kJ/mol

MgZrN2
Space group Pnma (No. 62), 16 atoms in the conventional cell
Cell: a = 6.408 Å, b = 4.452 Å, c = 7.386 Å
Mg ×4 at 0.5785 0.7500 0.3810
Zr ×4 at 0.5893 0.7500 0.8692
N ×4 at 0.5804 0.2500 0.8846
N ×4 at 0.5827 0.2500 0.3699
Volume 52.7 Å³ per formula unit, formation energy -565 kJ/mol